Relaxed crystal structures (calculated, from a machine-learned potential, ±1.2 kcal/mol per atom)

### DyYCd2
Space group Fm-3m (No. 225), 16 atoms in the conventional cell
Cell: a = 7.407 Å
Dy ×4; neighbours 8 Cd at 3.21 Å, 6 Y at 3.70 Å
Y ×4; neighbours 8 Cd at 3.21 Å, 6 Dy at 3.70 Å
Cd ×8; neighbours 4 Y at 3.21 Å, 4 Dy at 3.21 Å
Volume 101.6 Å³ per formula unit, formation energy -34 kcal/mol
Same arrangement of atoms: YbEuAg2, NaPmHg2, ErTmCd2, NdDyTl2

---

### CoIn3
Space group Cmmm (No. 65), 16 atoms in the conventional cell
Cell: a = 9.288 Å, b = 9.353 Å, c = 3.756 Å
In ×4; neighbours 2 Co at 2.54 Å, 8 In at 3.11 Å
In ×4; neighbours 2 Co at 2.69 Å, 7 In at 2.86–3.46 Å
In ×4; neighbours 4 Co at 2.74 Å, 7 In at 2.99–3.46 Å
Co ×4; neighbours 8 In at 2.54–2.74 Å, 1 Co at 2.64 Å
Volume 81.6 Å³ per formula unit, formation energy 0 kcal/mol

---

### MgCo6O7F5
Space group P1 (No. 1), 19 atoms in the conventional cell
Cell: a = 4.904 Å, b = 4.914 Å, c = 8.665 Å, α = 92.91 °, β = 90.36 °, γ = 99.62 °
Mg ×1; neighbours 3 F at 1.90–2.01 Å, 3 O at 1.97–2.13 Å
Co ×1; neighbours 3 O at 1.85–2.00 Å, 3 F at 1.98–2.07 Å
Co ×1; neighbours 3 O at 1.92–2.05 Å, 3 F at 2.01–2.04 Å
Co ×1; neighbours 3 O at 1.88–2.01 Å, 3 F at 1.98–2.13 Å
Co ×1; neighbours 4 O at 1.85–1.90 Å
Co ×1; neighbours 4 O at 1.85–1.93 Å, 2 F at 2.35–2.38 Å
Co ×1; neighbours 4 O at 1.82–2.03 Å, 1 F at 2.02 Å
O ×1; neighbours 3 Co at 1.82–2.01 Å, 1 Mg at 2.13 Å
O ×1; neighbours 3 Co at 1.88–2.03 Å, 1 Mg at 1.97 Å
O ×1; neighbours 3 Co at 1.85–1.97 Å
O ×1; neighbours 3 Co at 1.88–1.91 Å
O ×1; neighbours 3 Co at 1.86–1.94 Å
O ×1; neighbours 3 Co at 1.85–1.93 Å
O ×1; neighbours 3 Co at 1.85–2.05 Å, 1 Mg at 2.06 Å
F ×1; neighbours 1 Mg at 1.97 Å, 2 Co at 2.01–2.07 Å
F ×1; neighbours 3 Co at 1.98–2.38 Å
F ×1; neighbours 1 Mg at 1.90 Å, 2 Co at 2.02 Å
F ×1; neighbours 3 Co at 1.98–2.35 Å
F ×1; neighbours 1 Mg at 2.01 Å, 2 Co at 2.04–2.13 Å
Volume 205.6 Å³ per formula unit, formation energy -700 kcal/mol

---

### YCuSi
Space group P-6m2 (No. 187), 3 atoms in the conventional cell
Cell: a = 4.108 Å, c = 3.743 Å
Y ×1; neighbours 6 Si at 3.02 Å, 6 Cu at 3.02 Å, 8 Y at 3.74–4.11 Å
Cu ×1; neighbours 3 Si at 2.37 Å, 6 Y at 3.02 Å
Si ×1; neighbours 3 Cu at 2.37 Å, 6 Y at 3.02 Å
Volume 54.7 Å³ per formula unit, formation energy -47 kcal/mol
Same arrangement of atoms: DyPtP, DyZnSi, NdAlGa, YbPtP


Relaxed crystal structures (±3 kJ/mol per atom)

MgHf3P2S4O24
Space group P1 (No. 1), 102 atoms in the conventional cell
Cell: a = 8.724 Å, b = 8.733 Å, c = 22.464 Å, α = 90.23 °, β = 90.09 °, γ = 119.91 °
Hf: neighbours 6 O at 1.95–2.16 Å
Mg: neighbours 6 O at 1.95–2.10 Å
P: neighbours 4 O at 1.48–1.55 Å
S: neighbours 4 O at 1.42–1.51 Å
O: neighbours 0 to 1 S at 1.42–1.51 Å, 0 to 1 Mg at 1.95–2.10 Å, 0 to 1 Hf at 1.95–2.16 Å, 0 to 1 P at 1.48–1.55 Å
Volume 494.5 Å³ per formula unit, formation energy -8237 kJ/mol

---

Na2MgFeF7
Space group Imma (No. 74), 44 atoms in the conventional cell
Cell: a = 7.141 Å, b = 10.205 Å, c = 7.406 Å
Na ×4 at 0.5000 0.0000 0.5000
Na ×4 at 0.7500 0.2500 0.2500
Mg ×4 at 0.2500 0.7500 0.2500
Fe ×4 at 0.0000 0.5000 0.5000
F ×8 at 0.0000 0.4079 0.2692
F ×16 at 0.1988 0.3837 0.5662
F ×4 at 0.5000 0.2500 0.6579
Volume 134.9 Å³ per formula unit, formation energy -3326 kJ/mol

---

Cs2TiCl6
Space group Fm-3m (No. 225), 36 atoms in the conventional cell
Cell: a = 10.098 Å
Cs ×8 at 0.2500 0.2500 0.7500
Ti ×4 at 0.0000 0.0000 0.0000
Cl ×24 at 0.0000 0.0000 0.7682
Volume 257.4 Å³ per formula unit, formation energy -1844 kJ/mol
Same arrangement of atoms: Cs2TeCl6, K2SeBr6, K2PdBr6, Cs2PbCl6